## Relaxed crystal structures (calculated, ±1.2 kcal/mol per atom)

Sr2Ca2Cu3GaO9
Space group Ima2 (No. 46), 68 atoms in the conventional cell
Cell: a = 29.350 Å, b = 5.388 Å, c = 5.328 Å
Sr ×8 at 0.6721 0.0121 0.4860; neighbours 9 O at 2.44–3.02 Å
Ca ×8 at 0.5557 0.9989 0.4877; neighbours 8 O at 2.39–2.52 Å
Ga ×4 at 0.7500 0.5716 0.4405; neighbours 4 O at 1.83–1.89 Å
Cu ×4 at 0.5000 0.5000 0.4877; neighbours 4 O at 1.89 Å
Cu ×8 at 0.6127 0.5000 0.4881; neighbours 5 O at 1.90–2.34 Å
O ×8 at 0.6920 0.0372 0.0063; neighbours 1 Ga at 1.83 Å, 1 Cu at 2.34 Å, 4 Sr at 2.50–3.02 Å
O ×8 at 0.6052 0.2488 0.7371; neighbours 2 Cu at 1.91 Å, 2 Ca at 2.39 Å, 2 Sr at 2.69 Å
O ×8 at 0.5006 0.7500 0.2377; neighbours 2 Cu at 1.89 Å, 4 Ca at 2.49–2.52 Å
O ×4 at 0.7500 0.6116 0.0886; neighbours 2 Ga at 1.88 Å, 2 Sr at 2.44 Å
O ×8 at 0.6075 0.7500 0.2383; neighbours 2 Cu at 1.90 Å, 2 Ca at 2.42 Å, 2 Sr at 2.71 Å
Volume 210.6 Å³ per formula unit, formation energy -848 kcal/mol

MgMnSi2O6
Space group Pbca (No. 61), 80 atoms in the conventional cell
Cell: a = 5.222 Å, b = 18.364 Å, c = 8.858 Å
Mg ×8 at 0.1278 0.1249 0.6552; neighbours 6 O at 2.03–2.16 Å
Mn ×8 at 0.8681 0.6223 0.4782; neighbours 6 O at 2.08–2.53 Å
Si ×8 at 0.0433 0.7296 0.1586; neighbours 4 O at 1.59–1.66 Å
Si ×8 at 0.2030 0.0247 0.3379; neighbours 4 O at 1.59–1.67 Å
O ×8 at 0.4578 0.1912 0.9976; neighbours 1 Si at 1.59 Å, 1 Mg at 2.03 Å, 1 Mn at 2.13 Å
O ×8 at 0.7924 0.4366 0.5104; neighbours 1 Si at 1.59 Å, 1 Mg at 2.04 Å, 1 Mn at 2.08 Å
O ×8 at 0.2007 0.5631 0.8367; neighbours 1 Si at 1.61 Å, 2 Mg at 2.06–2.16 Å, 1 Mn at 2.15 Å
O ×8 at 0.4097 0.4473 0.7065; neighbours 2 Si at 1.66 Å, 1 Mn at 2.53 Å
O ×8 at 0.4604 0.3172 0.1629; neighbours 1 Si at 1.61 Å, 2 Mg at 2.04–2.12 Å, 1 Mn at 2.17 Å
O ×8 at 0.6855 0.1982 0.2682; neighbours 2 Si at 1.64–1.66 Å, 1 Mn at 2.34 Å
Volume 106.2 Å³ per formula unit, formation energy -696 kcal/mol

SmScO3
Space group Pnma (No. 62), 20 atoms in the conventional cell
Cell: a = 5.749 Å, b = 7.926 Å, c = 5.506 Å
Sm ×4 at 0.9418 0.7500 0.0160; neighbours 8 O at 2.28–2.84 Å
Sc ×4 at 0.5000 0.5000 0.0000; neighbours 6 O at 2.08–2.10 Å
O ×4 at 0.5475 0.7500 0.8837; neighbours 2 Sc at 2.10 Å, 2 Sm at 2.28–2.38 Å
O ×8 at 0.3035 0.4391 0.6943; neighbours 2 Sc at 2.08–2.10 Å, 3 Sm at 2.31–2.84 Å
Volume 62.7 Å³ per formula unit, formation energy -450 kcal/mol

CaB2O8
Space group P-1 (No. 2), 22 atoms in the conventional cell
Cell: a = 6.281 Å, b = 6.538 Å, c = 7.335 Å, α = 76.29 °, β = 71.75 °, γ = 70.41 °
Ca ×2 at 0.8473 0.2374 0.6941; neighbours 9 O at 2.30–2.93 Å
B ×2 at 0.1490 0.2511 0.0132; neighbours 3 O at 1.31–1.45 Å
B ×2 at 0.6101 0.7800 0.5107; neighbours 4 O at 1.43–1.45 Å
O ×2 at 0.3700 0.2921 0.9019; neighbours 1 O at 1.33 Å, 1 B at 1.45 Å, 1 Ca at 2.85 Å
O ×2 at 0.4642 0.7878 0.0018; neighbours 1 O at 1.33 Å, 1 Ca at 2.48 Å
O ×2 at 0.9800 0.3022 0.9272; neighbours 1 B at 1.31 Å, 1 Ca at 2.30 Å
O ×2 at 0.8900 0.8577 0.8057; neighbours 1 B at 1.34 Å, 1 Ca at 2.37 Å
O ×2 at 0.6588 0.6163 0.6732; neighbours 1 B at 1.44 Å, 1 O at 1.56 Å, 1 Ca at 2.35 Å
O ×2 at 0.6194 0.1428 0.5236; neighbours 1 B at 1.44 Å, 1 O at 1.45 Å, 1 Ca at 2.47 Å
O ×2 at 0.7594 0.5719 0.4579; neighbours 1 B at 1.43 Å, 1 O at 1.56 Å, 2 Ca at 2.47–2.93 Å
O ×2 at 0.7407 0.9405 0.4414; neighbours 1 B at 1.45 Å, 1 O at 1.45 Å, 1 Ca at 2.44 Å
Volume 133.3 Å³ per formula unit, formation energy -360 kcal/mol

LiC2O2
Space group C2/m (No. 12), 20 atoms in the conventional cell
Cell: a = 7.037 Å, b = 9.498 Å, c = 3.272 Å, β = 100.15 °
Li ×4 at 0.0000 0.3541 0.0000; neighbours 4 O at 1.93–1.96 Å
C ×4 at 0.0000 0.1087 0.5000; neighbours 1 O at 1.25 Å, 2 C at 1.46 Å
C ×4 at 0.3605 0.5000 0.3328; neighbours 1 O at 1.25 Å, 2 C at 1.46 Å
O ×4 at 0.8070 0.5000 0.8702; neighbours 1 C at 1.25 Å, 2 Li at 1.93 Å
O ×4 at 0.0000 0.7593 0.5000; neighbours 1 C at 1.25 Å, 2 Li at 1.96 Å
Volume 53.8 Å³ per formula unit, formation energy -135 kcal/mol

Zr2Al3
Space group Fdd2 (No. 43), 40 atoms in the conventional cell
Cell: a = 9.574 Å, b = 13.856 Å, c = 5.558 Å
Zr ×16 at 0.9325 0.1972 0.0053; neighbours 9 Al at 2.86–3.19 Å, 7 Zr at 3.40–3.89 Å
Al ×8 at 0.0000 0.5000 0.3704; neighbours 4 Al at 2.64–2.70 Å, 6 Zr at 2.86–3.19 Å
Al ×16 at 0.9316 0.1149 0.4973; neighbours 4 Al at 2.64–2.78 Å, 6 Zr at 2.88–3.04 Å
Volume 92.2 Å³ per formula unit, formation energy -64 kcal/mol

NaVAsO5
Space group P2_1/c (No. 14), 32 atoms in the conventional cell
Cell: a = 6.620 Å, b = 8.683 Å, c = 7.206 Å, β = 115.16 °
Na ×4 at 0.7408 0.5854 0.7153; neighbours 7 O at 2.34–2.96 Å
V ×4 at 0.2430 0.7367 0.0287; neighbours 6 O at 1.63–2.16 Å
As ×4 at 0.7483 0.5624 0.2471; neighbours 4 O at 1.68 Å
O ×4 at 0.9295 0.6888 0.4091; neighbours 1 As at 1.68 Å, 1 V at 1.99 Å, 1 Na at 2.42 Å
O ×4 at 0.1281 0.5445 0.8697; neighbours 1 As at 1.68 Å, 1 V at 1.98 Å, 2 Na at 2.35–2.96 Å
O ×4 at 0.2511 0.6821 0.2481; neighbours 2 V at 1.63–2.16 Å, 1 Na at 2.34 Å
O ×4 at 0.3525 0.9530 0.1173; neighbours 1 As at 1.69 Å, 1 V at 2.02 Å, 2 Na at 2.38–2.49 Å
O ×4 at 0.5497 0.8261 0.5739; neighbours 1 As at 1.68 Å, 1 V at 1.99 Å, 1 Na at 2.43 Å
Volume 93.7 Å³ per formula unit, formation energy -390 kcal/mol

ZrTaCr4
Space group F-43m (No. 216), 24 atoms in the conventional cell
Cell: a = 7.061 Å
Zr ×4 at 0.2500 0.7500 0.2500; neighbours 12 Cr at 2.93 Å, 4 Ta at 3.06 Å
Ta ×4 at 0.0000 0.0000 0.0000; neighbours 12 Cr at 2.93 Å, 4 Zr at 3.06 Å
Cr ×16 at 0.1252 0.1252 0.3748; neighbours 6 Cr at 2.49 Å, 3 Ta at 2.93 Å, 3 Zr at 2.93 Å
Volume 88.0 Å³ per formula unit, formation energy -12 kcal/mol

* * *

## Relaxed crystal structures (±0.05 eV/atom)

### RbTl3
Space group Fm-3m (No. 225), 16 atoms in the conventional cell
Cell: a = 7.882 Å
Rb ×4 at 0.5000 0.0000 0.5000; neighbours 14 Tl at 3.41–3.94 Å
Tl ×8 at 0.7500 0.7500 0.2500; neighbours 4 Tl at 3.41 Å, 4 Rb at 3.41 Å
Tl ×4 at 0.0000 0.0000 0.5000; neighbours 8 Tl at 3.41 Å, 6 Rb at 3.94 Å
Volume 122.4 Å³ per formula unit, formation energy −0.042 eV/atom

### Co5SnO12
Space group C2/m (No. 12), 36 atoms in the conventional cell
Cell: a = 4.988 Å, b = 8.639 Å, c = 8.750 Å, β = 100.95 °
Co ×4 at 0.0000 0.8335 0.0000; neighbours 6 O at 1.88 Å
Co ×4 at 0.5000 0.8334 0.5000; neighbours 6 O at 1.88 Å
Co ×2 at 0.0000 0.5000 0.0000; neighbours 6 O at 1.88 Å
Sn ×2 at 0.0000 0.0000 0.5000; neighbours 6 O at 2.04 Å
O ×8 at 0.2172 0.8209 0.6139; neighbours 2 Co at 1.88 Å, 1 Sn at 2.04 Å
O ×8 at 0.1323 0.6665 0.8968; neighbours 3 Co at 1.88 Å
O ×4 at 0.3688 0.5000 0.1061; neighbours 3 Co at 1.89 Å
O ×4 at 0.1796 0.5000 0.6139; neighbours 2 Co at 1.88 Å, 1 Sn at 2.04 Å
Volume 185.1 Å³ per formula unit, formation energy −0.983 eV/atom

### LaAl2Ga2
Space group I4/mmm (No. 139), 10 atoms in the conventional cell
Cell: a = 4.253 Å, c = 11.093 Å
La ×2 at 0.5000 0.5000 0.5000; neighbours 8 Ga at 3.26 Å, 8 Al at 3.49 Å, 4 La at 4.25 Å
Al ×4 at 0.0000 0.5000 0.2500; neighbours 4 Ga at 2.61 Å, 4 Al at 3.01 Å, 4 La at 3.49 Å
Ga ×4 at 0.5000 0.5000 0.1133; neighbours 1 Ga at 2.51 Å, 4 Al at 2.61 Å, 4 La at 3.26 Å
Volume 100.3 Å³ per formula unit, formation energy −0.538 eV/atom

### ErAgPb
Space group P-62m (No. 189), 9 atoms in the conventional cell
Cell: a = 7.400 Å, c = 4.416 Å
Er ×3 at 0.5777 0.0000 0.5000; neighbours 5 Pb at 3.12 Å, 6 Ag at 3.29–3.50 Å, 6 Er at 3.83–4.42 Å
Ag ×3 at 0.7520 0.7520 0.0000; neighbours 4 Pb at 2.84–2.87 Å, 2 Ag at 3.18 Å, 6 Er at 3.29–3.50 Å
Pb ×1 at 0.0000 0.0000 0.5000; neighbours 6 Ag at 2.87 Å, 3 Er at 3.12 Å
Pb ×2 at 0.3333 0.6667 0.0000; neighbours 3 Ag at 2.84 Å, 6 Er at 3.13 Å
Volume 69.8 Å³ per formula unit, formation energy −0.506 eV/atom

### MnH20C4Te2N4
Space group C2/c (No. 15), 124 atoms in the conventional cell
Cell: a = 17.213 Å, b = 6.265 Å, c = 11.944 Å, β = 106.34 °
Mn ×4 at 0.0000 0.5000 0.5000; neighbours 4 N at 2.28 Å, 2 Te at 3.01 Å
Te ×8 at 0.5687 0.2753 0.7116; neighbours 1 Te at 2.77 Å, 1 Mn at 3.01 Å
H ×8 at 0.9409 0.3877 0.6800; neighbours 1 N at 1.02 Å
H ×8 at 0.9666 0.1613 0.6324; neighbours 1 N at 1.02 Å
H ×8 at 0.8378 0.1978 0.4665; neighbours 1 C at 1.09 Å
H ×8 at 0.8142 0.3948 0.5579; neighbours 1 C at 1.09 Å
H ×8 at 0.8291 0.1263 0.6065; neighbours 1 C at 1.09 Å
H ×8 at 0.5799 0.6246 0.5589; neighbours 1 N at 1.02 Å
H ×8 at 0.6152 0.7396 0.4614; neighbours 1 N at 1.02 Å
H ×8 at 0.6724 0.8060 0.7156; neighbours 1 C at 1.09 Å
H ×8 at 0.7244 0.6545 0.6342; neighbours 1 C at 1.09 Å
H ×8 at 0.7133 0.9338 0.6142; neighbours 1 C at 1.09 Å
C ×8 at 0.8492 0.2504 0.5567; neighbours 3 H at 1.09 Å, 1 N at 1.47 Å
C ×8 at 0.6834 0.7892 0.6308; neighbours 3 H at 1.09 Å, 1 N at 1.47 Å
N ×8 at 0.9356 0.2999 0.6061; neighbours 2 H at 1.02 Å, 1 C at 1.47 Å, 1 Mn at 2.28 Å
N ×8 at 0.6055 0.7629 0.5410; neighbours 2 H at 1.02 Å, 1 C at 1.47 Å, 1 Mn at 2.29 Å
Volume 309.0 Å³ per formula unit, formation energy −0.230 eV/atom

### MgTiF5
Space group C2/c (No. 15), 28 atoms in the conventional cell
Cell: a = 8.466 Å, b = 6.207 Å, c = 7.380 Å, β = 116.07 °
Mg ×4 at 0.5000 0.0266 0.2500; neighbours 5 F at 1.93–2.10 Å
Ti ×4 at 0.0000 0.0000 0.5000; neighbours 6 F at 1.89–2.03 Å
F ×4 at 0.5000 0.6346 0.7500; neighbours 2 Ti at 2.03 Å, 1 Mg at 2.10 Å
F ×8 at 0.7531 0.9628 0.8645; neighbours 1 Ti at 1.89 Å, 1 Mg at 1.93 Å
F ×8 at 0.4791 0.1913 0.5497; neighbours 1 Mg at 1.95 Å, 1 Ti at 1.97 Å
Volume 87.1 Å³ per formula unit, formation energy −3.681 eV/atom